## Crystal structures of KMg14Fe (computed, machine-learned potential, ±2 kcal/mol)

a) P-6m2, 373.9 Å³ per formula unit, energy above the lowest 0.0 kcal/mol; a = 6.452 Å, c = 10.371 Å
   K: 12 Mg at 3.23–3.37 Å
   Mg: 10 to 12 Mg at 3.03–3.38 Å, 0 to 2 Fe at 2.99–3.23 Å, 0 to 2 K at 3.23–3.37 Å
   Fe: 12 Mg at 2.99–3.23 Å
b) Amm2, 373.9 Å³ per formula unit, energy above the lowest 2.0 kcal/mol; a = 10.360 Å, b = 6.405 Å, c = 11.270 Å
   K: 14 Mg at 3.22–4.29 Å, 2 Fe at 3.22 Å
   Mg: 8 to 12 Mg at 3.06–3.38 Å, 0 to 1 Fe at 2.93–3.14 Å, 0 to 2 K at 3.22–4.29 Å
   Fe: 8 Mg at 2.93–3.14 Å, 2 K at 3.22 Å


## Crystal structures of KMg14FeO16 (±20 kJ/mol)

1) P4/mmm, 310.7 Å³ per formula unit, relative energy 40.3 kJ/mol; a = 8.484 Å, c = 4.316 Å
   K: 6 O at 2.16–2.34 Å
   Mg: 6 O at 1.90–2.23 Å
   Fe: 6 O at 2.01–2.16 Å
   O: 0 to 2 Fe at 2.01–2.16 Å, 4 to 6 Mg at 1.90–2.23 Å, 0 to 2 K at 2.16–2.34 Å
2) Pmmm, 310.5 Å³ per formula unit, relative energy 0.0 kJ/mol; a = 4.316 Å, b = 8.455 Å, c = 8.508 Å
   K: 6 O at 2.16–2.35 Å
   Mg: 6 O at 1.92–2.19 Å
   Fe: 6 O at 1.88–2.16 Å
   O: 0 to 2 Fe at 1.88–2.16 Å, 4 to 6 Mg at 1.92–2.19 Å, 0 to 2 K at 2.16–2.35 Å


## Crystal structures of KMg14GaO16 (±5 kcal/mol)

A) Pmmm, 309.3 Å³ per formula unit, relative energy 0.0 kcal/mol; a = 4.321 Å, b = 8.412 Å, c = 8.508 Å
   K: 6 O at 2.16–2.37 Å
   Mg: 6 O at 1.92–2.19 Å
   Ga: 6 O at 1.84–2.16 Å
   O: 4 to 6 Mg at 1.92–2.19 Å, 0 to 2 K at 2.16–2.37 Å, 0 to 2 Ga at 1.84–2.16 Å

B) P4/mmm, 309.6 Å³ per formula unit, relative energy 14.4 kcal/mol; a = 8.470 Å, c = 4.316 Å
   K: 6 O at 2.16–2.34 Å
   Mg: 6 O at 1.89–2.26 Å
   Ga: 6 O at 1.98–2.16 Å
   O: 4 to 6 Mg at 1.89–2.26 Å, 0 to 2 K at 2.16–2.34 Å, 0 to 2 Ga at 1.98–2.16 Å


## Crystal structures of KMg14HfO15

a) Pmm2, 321.9 Å³ per formula unit, energy above the lowest 0.0 kcal/mol; a = 4.363 Å, b = 8.636 Å, c = 8.542 Å
   K: 6 O at 2.18–2.37 Å
   Hf: 5 O at 2.00–2.29 Å
   Mg: 4 to 6 O at 1.91–2.28 Å
   O: 4 to 6 Mg at 1.91–2.28 Å, 0 to 2 K at 2.18–2.37 Å, 0 to 2 Hf at 2.00–2.29 Å

b) Pmm2, 321.3 Å³ per formula unit, energy above the lowest 13.3 kcal/mol; a = 4.357 Å, b = 8.686 Å, c = 8.490 Å
   K: 5 O at 2.19–2.49 Å
   Hf: 6 O at 2.01–2.23 Å
   Mg: 4 to 6 O at 1.98–2.28 Å
   O: 4 to 6 Mg at 1.98–2.28 Å, 0 to 2 Hf at 2.01–2.23 Å, 0 to 2 K at 2.19–2.49 Å

c) Pmm2, 319.4 Å³ per formula unit, energy above the lowest 15.7 kcal/mol; a = 4.362 Å, b = 8.648 Å, c = 8.466 Å
   K: 5 O at 2.19–2.45 Å
   Hf: 6 O at 2.10–2.18 Å
   Mg: 4 to 6 O at 1.95–2.25 Å
   O: 4 to 6 Mg at 1.95–2.25 Å, 0 to 2 Hf at 2.10–2.18 Å, 0 to 2 K at 2.19–2.45 Å


## Crystal structures of KMg14La (±10 kJ/mol)

A) Amm2, 407.7 Å³ per formula unit, energy above the lowest 35.5 kJ/mol; a = 10.632 Å, b = 6.607 Å, c = 11.607 Å
   K: 2 La at 3.31 Å, 10 Mg at 3.33–3.45 Å
   La: 10 Mg at 3.30–3.40 Å, 2 K at 3.31 Å
   Mg: 8 to 12 Mg at 3.12–3.47 Å, 0 to 2 La at 3.30–3.40 Å, 0 to 2 K at 3.33–3.45 Å

B) P-6m2, 412.8 Å³ per formula unit, energy above the lowest 0.0 kJ/mol; a = 6.747 Å, c = 10.473 Å
   K: 12 Mg at 3.35–3.37 Å
   La: 12 Mg at 3.29–3.37 Å
   Mg: 8 to 12 Mg at 3.19–3.49 Å, 0 to 2 K at 3.35–3.37 Å, 0 to 2 La at 3.29–3.37 Å


## Crystal structures of KMg14Mn (±2 kcal/mol)

1) Amm2, 382.0 Å³ per formula unit, energy above the lowest 2.1 kcal/mol
   K: 10 Mg at 3.24–3.32 Å, 2 Mn at 3.25 Å
   Mg: 8 to 12 Mg at 3.10–3.34 Å, 0 to 2 Mn at 3.09–3.42 Å, 0 to 2 K at 3.24–3.32 Å
   Mn: 10 Mg at 3.09–3.42 Å, 2 K at 3.25 Å
2) P-6m2, 381.4 Å³ per formula unit, energy above the lowest 0.0 kcal/mol
   K: 12 Mg at 3.25–3.37 Å
   Mg: 10 to 12 Mg at 3.08–3.34 Å, 0 to 2 Mn at 3.08–3.25 Å, 0 to 2 K at 3.25–3.37 Å
   Mn: 12 Mg at 3.08–3.25 Å